## Crystal structure (calculated, ±0.7 kcal/mol per atom)

CaTi2P2O10
Space group Fdd2 (No. 43), 120 atoms in the conventional cell
Cell: a = 11.810 Å, b = 15.955 Å, c = 7.183 Å
Ca ×8 at 0.2500 0.2500 0.5019; neighbours 8 O at 2.38–2.69 Å
Ti ×16 at 0.1374 0.3692 0.1083; neighbours 6 O at 1.66–2.07 Å
P ×16 at 0.0006 0.2077 0.2460; neighbours 4 O at 1.53 Å
O ×16 at 0.0146 0.3492 0.9164; neighbours 1 P at 1.53 Å, 1 Ti at 2.03 Å, 1 Ca at 2.69 Å
O ×16 at 0.0011 0.0808 0.7452; neighbours 2 Ti at 1.66–2.07 Å
O ×16 at 0.8530 0.0153 0.4769; neighbours 1 P at 1.54 Å, 1 Ti at 2.07 Å, 1 Ca at 2.38 Å
O ×16 at 0.9876 0.3507 0.5785; neighbours 1 P at 1.53 Å, 1 Ti at 2.03 Å, 1 Ca at 2.69 Å
O ×16 at 0.8936 0.2370 0.7657; neighbours 1 P at 1.54 Å, 1 Ti at 2.07 Å, 1 Ca at 2.41 Å
Volume 169.2 Å³ per formula unit, formation energy -1052 kcal/mol